# Relaxed crystal structures (calculated, machine-learned potential, ±5 kJ/mol per atom)

### TaNi6Al
Space group P6_3/mmc (No. 194), 16 atoms in the conventional cell
Cell: a = 5.096 Å, c = 8.261 Å
Ta ×2 at 0.0000 0.0000 0.5000; neighbours 12 Ni at 2.55–2.57 Å, 6 Al at 3.59 Å, 2 Ta at 4.13 Å
Al ×2 at 0.6667 0.3333 0.2500; neighbours 12 Ni at 2.54 Å, 6 Ta at 3.59 Å
Ni ×6 at 0.6540 0.8270 0.2500; neighbours 8 Ni at 2.45–2.65 Å, 2 Al at 2.55 Å, 2 Ta at 2.57 Å
Ni ×6 at 0.5000 0.0000 0.5000; neighbours 8 Ni at 2.52–2.55 Å, 2 Al at 2.54 Å, 2 Ta at 2.55 Å
Volume 92.9 Å³ per formula unit, formation energy -315 kJ/mol

### Na2SbF5
Space group P2_12_12_1 (No. 19), 32 atoms in the conventional cell
Cell: a = 5.404 Å, b = 8.019 Å, c = 11.118 Å
Na ×4 at 0.9292 0.8547 0.4367; neighbours 6 F at 2.22–2.52 Å
Na ×4 at 0.5071 0.6042 0.2389; neighbours 6 F at 2.24–2.40 Å
Sb ×4 at 0.9932 0.4214 0.3828; neighbours 5 F at 1.98–2.10 Å
F ×4 at 0.7741 0.3984 0.9262; neighbours 1 Sb at 2.10 Å, 3 Na at 2.24–2.40 Å
F ×4 at 0.6073 0.5046 0.7131; neighbours 1 Sb at 2.05 Å, 2 Na at 2.23–2.28 Å
F ×4 at 0.3609 0.5499 0.0547; neighbours 1 Sb at 2.08 Å, 2 Na at 2.22–2.24 Å
F ×4 at 0.3258 0.3554 0.3025; neighbours 1 Sb at 2.08 Å, 2 Na at 2.26–2.33 Å
F ×4 at 0.1776 0.6345 0.3727; neighbours 1 Sb at 1.98 Å, 3 Na at 2.33–2.52 Å
Volume 120.5 Å³ per formula unit, formation energy -2122 kJ/mol